## Crystal structures (computed, ±0.07 eV per atom)

Na2Fe3H2C8P2O18
Space group P2_1/c (No. 14), 70 atoms in the conventional cell
Cell: a = 5.764 Å, b = 10.371 Å, c = 15.106 Å, β = 103.20 °
Na ×4 at 0.3150 0.7483 0.6788; neighbours 6 O at 2.25–2.46 Å
Fe ×4 at 0.8255 0.9441 0.7372; neighbours 6 O at 2.04–2.22 Å
Fe ×2 at 0.0000 0.5000 0.0000; neighbours 6 O at 2.02–2.26 Å
P ×4 at 0.8773 0.8090 0.9574; neighbours 3 O at 1.49–1.58 Å, 1 C at 1.76 Å
H ×4 at 0.0526 0.9323 0.0705; neighbours 1 O at 0.99 Å
C ×4 at 0.5998 0.8873 0.9315; neighbours 1 P at 1.76 Å
C ×4 at 0.1678 0.1518 0.7619; neighbours 2 O at 1.25 Å, 1 C at 1.54 Å
C ×4 at 0.3085 0.0297 0.7496; neighbours 2 O at 1.24 Å, 1 C at 1.54 Å
C ×4 at 0.5242 0.9654 0.5465; neighbours 2 O at 1.24–1.27 Å, 1 C at 1.54 Å
O ×4 at 0.9172 0.6712 0.9366; neighbours 1 P at 1.49 Å, 1 Fe at 2.02 Å
O ×4 at 0.8975 0.9142 0.8864; neighbours 1 P at 1.55 Å, 1 Fe at 2.22 Å
O ×4 at 0.0534 0.8412 0.0512; neighbours 1 H at 0.99 Å, 1 P at 1.58 Å, 1 Na at 2.35 Å
O ×4 at 0.9510 0.1361 0.7571; neighbours 1 C at 1.25 Å, 1 Fe at 2.12 Å, 1 Na at 2.31 Å
O ×4 at 0.2799 0.2562 0.7763; neighbours 1 C at 1.25 Å, 1 Fe at 2.04 Å, 1 Na at 2.28 Å
O ×4 at 0.5245 0.0434 0.7522; neighbours 1 C at 1.24 Å, 1 Fe at 2.08 Å, 1 Na at 2.45 Å
O ×4 at 0.1881 0.9281 0.7366; neighbours 1 C at 1.25 Å, 1 Fe at 2.10 Å, 1 Na at 2.25 Å
O ×4 at 0.3491 0.9231 0.5724; neighbours 1 C at 1.24 Å, 1 Fe at 2.21 Å, 1 Na at 2.46 Å
O ×4 at 0.7407 0.9578 0.5884; neighbours 1 C at 1.27 Å, 2 Fe at 2.19–2.26 Å
Volume 439.6 Å³ per formula unit, formation energy -41.35 eV per formula unit

Na2FeU2H8C12O28
Space group P-1 (No. 2), 53 atoms in the conventional cell
Cell: a = 6.419 Å, b = 7.803 Å, c = 12.729 Å, α = 76.04 °, β = 85.19 °, γ = 68.76 °
Na ×2 at 0.7496 0.8350 0.7869; neighbours 6 O at 2.30–2.93 Å
U ×2 at 0.7657 0.3371 0.8029; neighbours 10 O at 2.35–2.51 Å
Fe ×1 at 0.5000 0.0000 0.5000; neighbours 6 O at 2.11–2.17 Å
H ×2 at 0.9229 0.8505 0.5766; neighbours 1 O at 0.98 Å
H ×2 at 0.8219 0.0550 0.5995; neighbours 1 O at 0.98 Å
H ×2 at 0.7507 0.9906 0.3134; neighbours 1 O at 0.98 Å
H ×2 at 0.6606 0.2022 0.3240; neighbours 1 O at 0.97 Å
C ×2 at 0.3110 0.2474 0.7729; neighbours 2 O at 1.25 Å, 1 C at 1.53 Å
C ×2 at 0.2191 0.4547 0.7791; neighbours 2 O at 1.25 Å, 1 C at 1.53 Å
C ×2 at 0.8070 0.3842 0.5405; neighbours 2 O at 1.22–1.28 Å, 1 C at 1.54 Å
C ×2 at 0.7006 0.5873 0.5567; neighbours 2 O at 1.24–1.27 Å, 1 C at 1.54 Å
C ×2 at 0.5256 0.5914 0.9789; neighbours 2 O at 1.25 Å, 1 C at 1.54 Å
C ×2 at 0.9738 0.9304 0.9742; neighbours 2 O at 1.24 Å, 1 C at 1.54 Å
O ×2 at 0.1687 0.1733 0.7689; neighbours 1 C at 1.26 Å, 1 U at 2.49 Å
O ×2 at 0.0122 0.5257 0.7891; neighbours 1 C at 1.25 Å, 1 Na at 2.39 Å, 1 U at 2.49 Å
O ×2 at 0.3589 0.5337 0.7736; neighbours 1 C at 1.25 Å, 1 U at 2.51 Å
O ×2 at 0.5184 0.1690 0.7715; neighbours 1 C at 1.25 Å, 1 Na at 2.46 Å, 1 U at 2.50 Å
O ×2 at 0.8298 0.2596 0.6296; neighbours 1 C at 1.28 Å, 1 U at 2.39 Å
O ×2 at 0.6861 0.5983 0.6548; neighbours 1 C at 1.27 Å, 1 U at 2.35 Å, 1 Na at 2.93 Å
O ×2 at 0.6374 0.7218 0.4774; neighbours 1 C at 1.24 Å, 1 Fe at 2.11 Å
O ×2 at 0.8609 0.3548 0.4501; neighbours 1 C at 1.22 Å
O ×2 at 0.6339 0.6013 0.8924; neighbours 1 C at 1.25 Å, 1 Na at 2.30 Å, 1 U at 2.44 Å
O ×2 at 0.4567 0.7142 0.0331; neighbours 1 C at 1.25 Å, 1 U at 2.46 Å
O ×2 at 0.8904 0.9958 0.8807; neighbours 1 C at 1.26 Å, 1 Na at 2.35 Å, 1 U at 2.46 Å
O ×2 at 0.0172 0.7657 0.0284; neighbours 1 C at 1.24 Å, 1 U at 2.46 Å
O ×2 at 0.7872 0.9430 0.5988; neighbours 2 H at 0.98 Å, 1 Fe at 2.17 Å, 1 Na at 2.36 Å
O ×2 at 0.6914 0.0730 0.3639; neighbours 2 H at 0.97 Å, 1 Fe at 2.12 Å
Volume 576.7 Å³ per formula unit, formation energy -84.19 eV per formula unit

FeH6C2O6
Space group P2_1/c (No. 14), 60 atoms in the conventional cell
Cell: a = 8.688 Å, b = 7.062 Å, c = 9.410 Å, β = 97.51 °
Fe ×2 at 0.0000 0.0000 0.0000; neighbours 6 O at 2.08–2.15 Å
Fe ×2 at 0.5000 0.5000 0.0000; neighbours 6 O at 2.08–2.18 Å
H ×4 at 0.9200 0.7240 0.2331; neighbours 1 C at 1.09 Å
H ×4 at 0.3300 0.5317 0.3834; neighbours 1 C at 1.10 Å
H ×4 at 0.2082 0.6061 0.0158; neighbours 1 O at 0.98 Å
H ×4 at 0.2348 0.3900 0.0503; neighbours 1 O at 0.98 Å
H ×4 at 0.2990 0.8985 0.2655; neighbours 1 O at 0.97 Å
H ×4 at 0.4644 0.8475 0.2255; neighbours 1 O at 0.98 Å
C ×4 at 0.0305 0.7860 0.2797; neighbours 1 H at 1.09 Å, 2 O at 1.25 Å
C ×4 at 0.3275 0.3901 0.4308; neighbours 1 H at 1.10 Å, 2 O at 1.26 Å
O ×4 at 0.0965 0.9003 0.2055; neighbours 1 C at 1.25 Å, 1 Fe at 2.12 Å
O ×4 at 0.0845 0.7377 0.4053; neighbours 1 C at 1.26 Å, 1 Fe at 2.08 Å
O ×4 at 0.4383 0.2806 0.4155; neighbours 1 C at 1.26 Å, 1 Fe at 2.18 Å
O ×4 at 0.2137 0.3481 0.4955; neighbours 1 C at 1.26 Å, 1 Fe at 2.15 Å
O ×4 at 0.2769 0.5169 0.0724; neighbours 2 H at 0.98 Å, 1 Fe at 2.14 Å
O ×4 at 0.4075 0.8819 0.3049; neighbours 2 H at 0.97 Å, 1 Fe at 2.08 Å
Volume 143.1 Å³ per formula unit, formation energy -16.81 eV per formula unit

FeH4C2O6
Space group C2/c (No. 15), 52 atoms in the conventional cell
Cell: a = 11.578 Å, b = 5.543 Å, c = 9.496 Å, β = 125.86 °
Fe ×4 at 0.0000 0.9329 0.2500; neighbours 6 O at 2.10–2.14 Å
H ×8 at 0.8356 0.8466 0.3550; neighbours 1 O at 0.98 Å
H ×8 at 0.7344 0.8852 0.1507; neighbours 1 O at 0.98 Å
C ×8 at 0.0509 0.4317 0.3508; neighbours 2 O at 1.25 Å, 1 C at 1.55 Å
O ×8 at 0.0885 0.2302 0.4237; neighbours 1 C at 1.25 Å, 1 Fe at 2.12 Å
O ×8 at 0.0876 0.6333 0.4246; neighbours 1 C at 1.25 Å, 1 Fe at 2.14 Å
O ×8 at 0.8226 0.9379 0.2588; neighbours 2 H at 0.98 Å, 1 Fe at 2.10 Å
Volume 123.5 Å³ per formula unit, formation energy -16.35 eV per formula unit

FeH2C2O4
Space group Cc (No. 9), 36 atoms in the conventional cell
Cell: a = 8.707 Å, b = 5.275 Å, c = 9.562 Å, β = 116.92 °
Fe ×4 at 0.4953 0.8802 0.7385; neighbours 2 H at 1.60 Å, 4 O at 1.96–2.11 Å
H ×4 at 0.6931 0.8514 0.7712; neighbours 1 Fe at 1.61 Å
H ×4 at 0.8343 0.6559 0.2754; neighbours 1 Fe at 1.60 Å
C ×4 at 0.0414 0.8730 0.8343; neighbours 2 O at 1.24–1.26 Å, 1 C at 1.53 Å
C ×4 at 0.4511 0.6209 0.1546; neighbours 2 O at 1.25 Å, 1 C at 1.53 Å
O ×4 at 0.9196 0.6696 0.5861; neighbours 1 C at 1.25 Å, 1 Fe at 2.00 Å
O ×4 at 0.0682 0.3451 0.3957; neighbours 1 C at 1.26 Å, 1 Fe at 1.97 Å
O ×4 at 0.0802 0.0801 0.9029; neighbours 1 C at 1.24 Å, 1 Fe at 2.11 Å
O ×4 at 0.9167 0.9059 0.0913; neighbours 1 C at 1.26 Å, 1 Fe at 1.96 Å
Volume 97.9 Å³ per formula unit, formation energy -5.42 eV per formula unit

FeH2C2O6
Space group P1 (No. 1), 44 atoms in the conventional cell
Cell: a = 6.735 Å, b = 8.332 Å, c = 9.367 Å, α = 88.67 °, β = 89.77 °, γ = 89.68 °
Fe ×1 at 0.4949 0.5045 0.5107; neighbours 6 O at 1.97–2.05 Å
Fe ×1 at 0.9962 0.4977 0.0092; neighbours 6 O at 1.96–2.05 Å
Fe ×1 at 0.0043 0.0142 0.5985; neighbours 4 O at 1.60–1.92 Å
Fe ×1 at 0.5008 0.9944 0.9684; neighbours 6 O at 1.68–1.97 Å
H ×1 at 0.6903 0.4061 0.7783; neighbours 1 C at 1.09 Å
H ×1 at 0.1698 0.5774 0.7302; neighbours 1 C at 1.10 Å
H ×1 at 0.3102 0.5788 0.2262; neighbours 1 C at 1.10 Å
H ×1 at 0.8077 0.4255 0.2886; neighbours 1 C at 1.09 Å
H ×1 at 0.5225 0.8631 0.4789; neighbours 1 C at 1.09 Å
H ×1 at 0.0337 0.1541 0.9941; neighbours 1 C at 1.09 Å
H ×1 at 0.5014 0.1462 0.4363; neighbours 1 C at 1.09 Å
H ×1 at 0.9652 0.8427 0.9571; neighbours 1 C at 1.09 Å
C ×1 at 0.7386 0.5298 0.7578; neighbours 1 H at 1.09 Å, 2 O at 1.26 Å
C ×1 at 0.2361 0.4609 0.7595; neighbours 1 H at 1.10 Å, 2 O at 1.26 Å
C ×1 at 0.2555 0.4595 0.2575; neighbours 1 H at 1.10 Å, 2 O at 1.26 Å
C ×1 at 0.7543 0.5464 0.2605; neighbours 1 H at 1.09 Å, 2 O at 1.26 Å
C ×1 at 0.3672 0.8413 0.5071; neighbours 1 H at 1.09 Å, 2 O at 1.25–1.27 Å
C ×1 at 0.8731 0.1708 0.9976; neighbours 1 H at 1.09 Å, 2 O at 1.26 Å
C ×1 at 0.6474 0.1724 0.4805; neighbours 1 H at 1.09 Å, 2 O at 1.25–1.27 Å
C ×1 at 0.1233 0.8252 0.9765; neighbours 1 H at 1.09 Å, 2 O at 1.25 Å
O ×1 at 0.6794 0.6033 0.6472; neighbours 1 C at 1.26 Å, 1 Fe at 1.98 Å
O ×1 at 0.1890 0.3944 0.8767; neighbours 1 C at 1.26 Å, 1 Fe at 2.00 Å
O ×1 at 0.3155 0.3956 0.3725; neighbours 1 C at 1.26 Å, 1 Fe at 2.01 Å
O ×1 at 0.8155 0.6120 0.1467; neighbours 1 C at 1.26 Å, 1 Fe at 2.02 Å
O ×1 at 0.8521 0.5931 0.8463; neighbours 1 C at 1.26 Å, 1 Fe at 1.96 Å
O ×1 at 0.3572 0.3995 0.6740; neighbours 1 C at 1.26 Å, 1 Fe at 1.97 Å
O ×1 at 0.1346 0.3923 0.1764; neighbours 1 C at 1.26 Å, 1 Fe at 2.01 Å
O ×1 at 0.6346 0.6130 0.3445; neighbours 1 C at 1.26 Å, 1 Fe at 2.01 Å
O ×1 at 0.3079 0.6995 0.5206; neighbours 1 C at 1.25 Å, 1 Fe at 2.05 Å
O ×1 at 0.8021 0.3100 0.0062; neighbours 1 C at 1.26 Å, 1 Fe at 2.04 Å
O ×1 at 0.6893 0.3139 0.5089; neighbours 1 C at 1.25 Å, 1 Fe at 2.05 Å
O ×1 at 0.1892 0.6876 0.0069; neighbours 1 C at 1.25 Å, 1 Fe at 2.05 Å
O ×1 at 0.2622 0.9670 0.5213; neighbours 1 C at 1.27 Å, 1 Fe at 1.92 Å
O ×1 at 0.7771 0.0414 0.9934; neighbours 1 C at 1.26 Å, 1 Fe at 1.92 Å
O ×1 at 0.7620 0.0518 0.4963; neighbours 1 C at 1.27 Å, 1 Fe at 1.92 Å
O ×1 at 0.2225 0.9537 0.9669; neighbours 1 C at 1.27 Å, 1 Fe at 1.91 Å
O ×1 at 0.0073 0.8899 0.2712; neighbours 1 O at 1.21 Å
O ×1 at 0.4487 0.1164 0.1429; neighbours 1 O at 1.31 Å, 1 Fe at 1.97 Å
O ×1 at 0.0263 0.1751 0.6878; neighbours 1 Fe at 1.60 Å
O ×1 at 0.5559 0.8277 0.8785; neighbours 1 Fe at 1.68 Å
O ×1 at 0.0392 0.0321 0.2605; neighbours 1 O at 1.21 Å
O ×1 at 0.4900 0.9672 0.1780; neighbours 1 O at 1.31 Å, 1 Fe at 1.97 Å
O ×1 at 0.9604 0.8545 0.6910; neighbours 1 Fe at 1.60 Å
O ×1 at 0.4894 0.0978 0.8117; neighbours 1 Fe at 1.69 Å
Volume 131.4 Å³ per formula unit, formation energy -9.18 eV per formula unit